## Relaxed crystal structures (calculated, ±3 kJ/mol per atom)

### VSe
Space group P6_3/mmc (No. 194), 4 atoms in the conventional cell
Cell: a = 3.425 Å, c = 6.789 Å
V ×2 at 0.6667 0.3333 0.7500; neighbours 6 Se at 2.61 Å
Se ×2 at 0.0000 0.0000 0.5000; neighbours 6 V at 2.61 Å
Volume 34.5 Å³ per formula unit, formation energy -86 kJ/mol

---

### V2Se9
Space group C2/c (No. 15), 44 atoms in the conventional cell
Cell: a = 10.486 Å, b = 12.377 Å, c = 8.074 Å, β = 94.83 °
V ×8 at 0.6303 0.2330 0.9149; neighbours 8 Se at 2.52–2.64 Å, 1 V at 2.79 Å
Se ×8 at 0.5610 0.1500 0.4598; neighbours 2 Se at 2.34–2.60 Å, 1 V at 2.54 Å
Se ×8 at 0.3981 0.6898 0.3906; neighbours 1 Se at 2.34 Å, 2 V at 2.61–2.64 Å
Se ×8 at 0.2373 0.0834 0.4439; neighbours 1 Se at 2.29 Å, 2 V at 2.53 Å
Se ×8 at 0.1633 0.1574 0.6780; neighbours 1 Se at 2.29 Å, 2 V at 2.52 Å
Se ×4 at 0.5000 0.0861 0.7500; neighbours 2 V at 2.58 Å, 2 Se at 2.60 Å
Volume 261.0 Å³ per formula unit, formation energy -495 kJ/mol

---

### VSe
Space group Pmmn (No. 59), 4 atoms in the conventional cell, origin choice 2
Cell: a = 3.406 Å, b = 3.990 Å, c = 5.844 Å
V ×2 at 0.2500 0.2500 0.0325; neighbours 4 Se at 2.45–2.49 Å, 4 V at 2.65 Å
Se ×2 at 0.7500 0.2500 0.7227; neighbours 4 V at 2.45–2.49 Å
Volume 39.7 Å³ per formula unit, formation energy -124 kJ/mol

---

### WSe2
Space group P6_3/mmc (No. 194), 6 atoms in the conventional cell
Cell: a = 3.277 Å, c = 12.977 Å
W ×2 at 0.6667 0.3333 0.7500; neighbours 6 Se at 2.53 Å
Se ×4 at 0.3333 0.6667 0.8788; neighbours 3 W at 2.53 Å
Volume 60.4 Å³ per formula unit, formation energy -184 kJ/mol

## Relaxed crystal structures (±0.7 kcal/mol per atom)

WSe2
Space group P-3m1 (No. 164), 6 atoms in the conventional cell
Cell: a = 3.276 Å, c = 22.033 Å
W ×2 at 0.6667 0.3333 0.1474; neighbours 6 Se at 2.52 Å
Se ×2 at 0.3333 0.6667 0.2232; neighbours 3 W at 2.52 Å
Se ×2 at 0.6667 0.3333 0.9286; neighbours 3 W at 2.53 Å
Volume 102.4 Å³ per formula unit, formation energy -41 kcal/mol
Same arrangement of atoms: MoSe2, WS2, MoS2

WSe2
Space group P-3m1 (No. 164), 12 atoms in the conventional cell
Cell: a = 3.276 Å, c = 34.951 Å
W ×2 at 0.6667 0.3333 0.9072; neighbours 6 Se at 2.52 Å
W ×2 at 0.6667 0.3333 0.2786; neighbours 6 Se at 2.52 Å
Se ×2 at 0.3333 0.6667 0.9550; neighbours 3 W at 2.52 Å
Se ×2 at 0.3333 0.6667 0.3263; neighbours 3 W at 2.52 Å
Se ×2 at 0.6667 0.3333 0.7693; neighbours 3 W at 2.53 Å
Se ×2 at 0.6667 0.3333 0.1406; neighbours 3 W at 2.52 Å
Volume 81.2 Å³ per formula unit, formation energy -43 kcal/mol
Same arrangement of atoms: MoSe2, WS2, MoS2

WSe2
Space group P-6m2 (No. 187), 9 atoms in the conventional cell
Cell: a = 3.277 Å, c = 28.633 Å
W ×1 at 0.3333 0.6667 0.0000; neighbours 6 Se at 2.52 Å
W ×2 at 0.0000 0.0000 0.7733; neighbours 6 Se at 2.52 Å
Se ×2 at 0.0000 0.0000 0.0584; neighbours 3 W at 2.52 Å
Se ×2 at 0.3333 0.6667 0.8317; neighbours 3 W at 2.53 Å
Se ×2 at 0.3333 0.6667 0.2851; neighbours 3 W at 2.52 Å
Volume 88.8 Å³ per formula unit, formation energy -42 kcal/mol